# Mixtures of solids and their lowest-energy products at 0 K (computed, from a machine-learned potential)

Bi2Te3 + Tl2Te ⟶ 2 TlBiTe2   -27 ± 20 kJ/mol
Gd2Te3 + Tb ⟶ 2 GdTe + TbTe   -117 ± 20 kJ/mol
3 TaI5 + 5 Pr ⟶ 3 Ta + 5 PrI3   -2095 ± 40 kJ/mol
6 SrO + 8 Al ⟶ 3 SrAl2 + Sr3Al2O6   -269 ± 40 kJ/mol
3 CCl4 + 2 W ⟶ 3 C + 2 WCl6   -801 ± 30 kJ/mol
In2Te3 + 2 Lu ⟶ 2 In + Lu2Te3   -571 ± 30 kJ/mol
2 PmBr3 + 2 Eu ⟶ Pm + 2 EuBr2 + PmBr2   -392 ± 19 kJ/mol
CdS + Ga2S3 ⟶ CdGa2S4   -24 ± 15 kJ/mol

* * *

# Numbers of Te neighbours of Bi, 96 sites with Te alone

neighbours  share
5           5%
6           95%

* * *

# Bi4Te3N2 polymorphs (±1.4 kcal/mol)

1) P2_1/c, 258.8 Å³ per formula unit, energy above the lowest 27.2 kcal/mol
   Bi: 2 N at 2.20–2.23 Å, 4 Te at 3.23–3.44 Å
   Bi: 1 N at 2.19 Å, 4 Te at 2.99–3.43 Å
   Te: 6 Bi at 3.13–3.37 Å
   Te: 5 Bi at 2.99–3.44 Å
   N: 3 Bi at 2.19–2.23 Å

2) C2/m, 236.9 Å³ per formula unit, energy above the lowest 0.0 kcal/mol
   Bi: 3 N at 2.26–2.38 Å, 3 Te at 3.39–3.47 Å
   Bi: 1 N at 2.24 Å, 5 Te at 3.04–3.56 Å
   Te: 6 Bi at 3.13–3.39 Å
   Te: 5 Bi at 3.04–3.56 Å
   N: 4 Bi at 2.24–2.38 Å

3) Pnma, 237.9 Å³ per formula unit, energy above the lowest 13.7 kcal/mol
   Bi: 2 N at 2.34 Å, 4 Te at 3.14–3.34 Å
   Bi: 2 N at 2.25 Å, 2 Te at 2.86–3.54 Å
   Bi: 2 N at 2.24–2.36 Å, 5 Te at 3.19–3.55 Å
   Te: 6 Bi at 2.86–3.55 Å
   Te: 5 Bi at 3.14–3.52 Å
   N: 4 Bi at 2.24–2.36 Å